# Relaxed crystal structure (computed, ±0.07 eV per atom)

### UWB4
Space group Cmmm (No. 65), 24 atoms in the conventional cell
Cell: a = 7.349 Å, b = 9.394 Å, c = 3.622 Å
U ×4 at 0.5000 0.1988 0.0000
B ×8 at 0.2239 0.8407 0.5000
B ×4 at 0.3801 0.0000 0.5000
B ×4 at 0.5000 0.4067 0.5000
W ×4 at 0.1784 0.0000 0.0000
Volume 62.5 Å³ per formula unit, formation energy −3.38 eV per formula unit